## Crystal structure (computed, ±3 kJ/mol per atom)

### BaC2S2O6F6
Space group C2/c (No. 15), 68 atoms in the conventional cell
Cell: a = 21.786 Å, b = 4.820 Å, c = 9.578 Å, β = 107.32 °
Ba ×4 at 0.5000 0.5501 0.2500
C ×8 at 0.1697 0.3698 0.5635
S ×8 at 0.0874 0.5070 0.0346
O ×8 at 0.4081 0.8044 0.3532
O ×8 at 0.4480 0.2583 0.4545
O ×8 at 0.4315 0.9019 0.6144
F ×8 at 0.2065 0.4252 0.0437
F ×8 at 0.3068 0.2294 0.3024
F ×8 at 0.3309 0.6690 0.0321
Volume 240.0 Å³ per formula unit, formation energy -3116 kJ/mol